# Mixtures of solids and their lowest-energy products at 0 K (computed, machine-learned potential)

Na2Se + 2 Li ⟶ 2 Na + Li2Se   -54 ± 18 kJ/mol
CaSe + GeSe2: no products of lower energy found
BeCl2 + Nb: no products of lower energy found

* * *

CaF2 + Tb: no products of lower energy found
KCl + 2 EuCl2 ⟶ KEu2Cl5   -2 ± 1.3 kcal/mol
CaCl2 + Hg2Cl2: no products of lower energy found
K2Se + RuSe2: no products of lower energy found

* * *

3 NiO + 2 Dy -> 3 Ni + Dy2O3
Formation energies (kcal/mol): NiO -56.7; Dy 0.0; Ni 0.0; Dy2O3 -447.3.
ΔE = 3×(0.0) + 1×(-447.3) − 3×(-56.7) − 2×(0.0) ≈ -277 ± 4 kcal/mol

RbI + 2 HI -> H2 + RbI3
Formation energies (kcal/mol): RbI -80; HI 0; H2 0; RbI3 -82.
ΔE = 1×(0) + 1×(-82) − 1×(-80) − 2×(0) = -2 ± 7 kcal/mol

2 Eu2S3 + Tc -> 4 EuS + TcS2
Formation energies (kcal/mol): Eu2S3 -232.0; Tc 0.0; EuS -114.3; TcS2 -47.7.
ΔE = 4×(-114.3) + 1×(-47.7) − 2×(-232.0) − 1×(0.0) ≈ -41 ± 9 kcal/mol